Crystal structures (computed, machine-learned potential, ±0.05 eV/atom)

### CaGaN
Space group P4/nmm (No. 129), 6 atoms in the conventional cell, origin choice 2
Cell: a = 3.554 Å, c = 7.570 Å
Ca ×2 at 0.2500 0.2500 0.6482; neighbours 5 N at 2.42–2.52 Å
Ga ×2 at 0.7500 0.7500 0.9153; neighbours 1 N at 1.85 Å
N ×2 at 0.7500 0.7500 0.6711; neighbours 1 Ga at 1.85 Å, 5 Ca at 2.42–2.52 Å
Volume 47.8 Å³ per formula unit, formation energy −0.784 eV/atom

### Na7CaGa3P6O24
Space group P1 (No. 1), 123 atoms in the conventional cell
Cell: a = 8.774 Å, b = 8.776 Å, c = 21.254 Å, α = 90.23 °, β = 90.28 °, γ = 119.87 °
Na: neighbours 6 to 9 O at 2.24–3.05 Å
Ca: neighbours 6 to 7 O at 2.14–2.73 Å
Ga: neighbours 6 O at 1.87–2.13 Å
P: neighbours 4 O at 1.50–1.57 Å
O: neighbours 1 P at 1.50–1.57 Å, 0 to 1 Ca at 2.14–2.73 Å, 1 to 3 Na at 2.24–3.05 Å, 0 to 1 Ga at 1.87–2.13 Å
Volume 473.1 Å³ per formula unit, formation energy −2.572 eV/atom

### Na4CaGaP3O12
Space group R3c (No. 161), 126 atoms in the conventional cell
Cell: a = 9.102 Å, c = 20.969 Å
Na ×18 at 0.6377 0.0015 0.2477; neighbours 7 O at 2.33–2.86 Å
Na ×6 at 0.3333 0.6667 0.1630; neighbours 6 O at 2.34–2.46 Å
Ca ×6 at 0.3333 0.6667 0.0162; neighbours 6 O at 2.15–2.27 Å
Ga ×6 at 0.3333 0.6667 0.3136; neighbours 6 O at 2.02–2.04 Å
P ×18 at 0.2927 0.9813 0.2509; neighbours 4 O at 1.50–1.56 Å
O ×18 at 0.5453 0.6498 0.9797; neighbours 1 P at 1.50 Å, 1 Ca at 2.15 Å, 1 Na at 2.33 Å
O ×18 at 0.1256 0.6363 0.3602; neighbours 1 P at 1.56 Å, 1 Ga at 2.02 Å, 2 Na at 2.63–2.86 Å
O ×18 at 0.3338 0.4701 0.0827; neighbours 1 P at 1.52 Å, 1 Ca at 2.27 Å, 3 Na at 2.40–2.67 Å
O ×18 at 0.3071 0.8179 0.2479; neighbours 1 P at 1.56 Å, 1 Ga at 2.04 Å, 3 Na at 2.34–2.61 Å
Volume 250.8 Å³ per formula unit, formation energy −2.616 eV/atom
Same arrangement of atoms: Na4YTaSi3O12, Na4ZnGaP3O12, Na4MgScP3O12, Na4ScNbSi3O12

### Na3CaGaP2SO12
Space group Cc (No. 9), 80 atoms in the conventional cell
Cell: a = 14.690 Å, b = 9.128 Å, c = 9.295 Å, β = 125.78 °
Na ×4 at 0.1709 0.4357 0.1089; neighbours 8 O at 2.22–3.01 Å
Na ×4 at 0.3303 0.9158 0.3837; neighbours 7 O at 2.30–2.90 Å
Na ×4 at 0.2169 0.2112 0.4416; neighbours 5 O at 2.31–2.56 Å
Ca ×4 at 0.6062 0.7430 0.6513; neighbours 6 O at 2.17–2.37 Å
Ga ×4 at 0.4052 0.2311 0.3849; neighbours 5 O at 1.88–2.01 Å
P ×4 at 0.4940 0.0483 0.7418; neighbours 4 O at 1.51–1.57 Å
P ×4 at 0.1611 0.1115 0.0438; neighbours 4 O at 1.50–1.57 Å
S ×4 at 0.8504 0.0613 0.4713; neighbours 4 O at 1.44–1.50 Å
O ×4 at 0.5590 0.9592 0.6931; neighbours 1 P at 1.51 Å, 1 Ca at 2.20 Å, 2 Na at 2.40–2.90 Å
O ×4 at 0.4683 0.5950 0.5705; neighbours 1 S at 1.44 Å, 1 Ca at 2.17 Å
O ×4 at 0.6906 0.6379 0.9162; neighbours 1 P at 1.50 Å, 1 Ca at 2.23 Å, 1 Na at 2.30 Å
O ×4 at 0.4298 0.0526 0.2892; neighbours 1 P at 1.56 Å, 1 Ga at 1.99 Å, 2 Na at 2.44–3.01 Å
O ×4 at 0.5475 0.3123 0.4797; neighbours 1 P at 1.57 Å, 1 Ga at 1.88 Å, 1 Na at 2.70 Å
O ×4 at 0.3096 0.4163 0.0787; neighbours 1 S at 1.45 Å, 1 Na at 2.22 Å
O ×4 at 0.5706 0.8507 0.3967; neighbours 1 P at 1.52 Å, 2 Na at 2.32–2.54 Å, 1 Ca at 2.32 Å
O ×4 at 0.1677 0.0510 0.5823; neighbours 1 P at 1.52 Å, 1 Ca at 2.23 Å, 2 Na at 2.34–2.41 Å
O ×4 at 0.7871 0.8495 0.8067; neighbours 1 S at 1.48 Å, 1 Ca at 2.37 Å, 2 Na at 2.50–2.54 Å
O ×4 at 0.4043 0.1354 0.5702; neighbours 1 P at 1.57 Å, 1 Ga at 1.94 Å, 2 Na at 2.38–2.45 Å
O ×4 at 0.3327 0.4037 0.4152; neighbours 1 S at 1.50 Å, 1 Ga at 2.01 Å, 2 Na at 2.43–2.56 Å
O ×4 at 0.2468 0.1908 0.2241; neighbours 1 P at 1.56 Å, 1 Ga at 1.93 Å, 3 Na at 2.31–2.81 Å
Volume 252.8 Å³ per formula unit, formation energy −2.440 eV/atom